## Relaxed crystal structures (computed, ±0.7 kcal/mol per atom)

### Ca5Co2Sc2O12
Space group C2 (No. 5), 42 atoms in the conventional cell
Cell: a = 8.909 Å, b = 9.058 Å, c = 6.322 Å, β = 95.00 °
Ca ×2 at 0.5000 0.8832 0.5000; neighbours 8 O at 2.33–2.57 Å
Ca ×4 at 0.6891 0.5682 0.6381; neighbours 8 O at 2.33–2.62 Å
Ca ×4 at 0.6812 0.4289 0.1267; neighbours 8 O at 2.33–2.66 Å
Sc ×2 at 0.0000 0.7478 0.5000; neighbours 6 O at 2.09–2.13 Å
Sc ×2 at 0.5000 0.7578 0.0000; neighbours 6 O at 2.05–2.14 Å
Co ×4 at 0.7497 0.2475 0.7465; neighbours 6 O at 1.85–1.92 Å
O ×4 at 0.0705 0.8589 0.7807; neighbours 1 Co at 1.92 Å, 1 Sc at 2.09 Å, 3 Ca at 2.39–2.45 Å
O ×4 at 0.4363 0.6501 0.7051; neighbours 1 Co at 1.92 Å, 1 Sc at 2.14 Å, 4 Ca at 2.44–2.57 Å
O ×4 at 0.8677 0.4109 0.8207; neighbours 1 Co at 1.85 Å, 1 Sc at 2.09 Å, 3 Ca at 2.36–2.66 Å
O ×4 at 0.7251 0.3128 0.4560; neighbours 1 Co at 1.92 Å, 1 Sc at 2.13 Å, 4 Ca at 2.33–2.62 Å
O ×4 at 0.7850 0.1867 0.0340; neighbours 1 Co at 1.90 Å, 1 Sc at 2.05 Å, 3 Ca at 2.33–2.57 Å
O ×4 at 0.8607 0.5822 0.3535; neighbours 1 Co at 1.87 Å, 1 Sc at 2.11 Å, 3 Ca at 2.33–2.48 Å
Volume 254.1 Å³ per formula unit, formation energy -1347 kcal/mol

---

### Ca6Co3ScO12
Space group R32 (No. 155), 66 atoms in the conventional cell
Cell: a = 9.076 Å, c = 10.418 Å
Ca ×9 at 0.3675 0.3675 0.5000; neighbours 8 O at 2.33–2.56 Å
Ca ×9 at 0.7043 0.6667 0.6667; neighbours 8 O at 2.35–2.53 Å
Sc ×3 at 0.0000 0.0000 0.0000; neighbours 6 O at 2.10 Å
Co ×6 at 0.0000 0.0000 0.7484; neighbours 6 O at 1.91–1.93 Å, 1 Co at 2.59 Å
Co ×3 at 0.0000 0.0000 0.5000; neighbours 6 O at 2.05 Å, 2 Co at 2.59 Å
O ×18 at 0.1523 0.1750 0.6350; neighbours 2 Co at 1.91–2.05 Å, 4 Ca at 2.33–2.53 Å
O ×18 at 0.8217 0.3095 0.4716; neighbours 1 Co at 1.93 Å, 1 Sc at 2.10 Å, 4 Ca at 2.35–2.56 Å
Volume 247.7 Å³ per formula unit, formation energy -1375 kcal/mol


## Relaxed crystal structures (±0.03 eV per atom)

CaCo3Si4O12
Space group C2 (No. 5), 40 atoms in the conventional cell
Cell: a = 9.719 Å, b = 8.910 Å, c = 5.221 Å, β = 106.88 °
Ca ×2 at 0.0000 0.6985 0.0000; neighbours 8 O at 2.28–2.64 Å
Co ×2 at 0.0000 0.0881 0.0000; neighbours 6 O at 2.05–2.16 Å
Co ×2 at 0.0000 0.8996 0.5000; neighbours 6 O at 2.04–2.16 Å
Co ×2 at 0.0000 0.2534 0.5000; neighbours 4 O at 2.01–2.04 Å
Si ×4 at 0.7948 0.4092 0.9976; neighbours 4 O at 1.61–1.66 Å
Si ×4 at 0.2098 0.5911 0.5113; neighbours 4 O at 1.58–1.67 Å
O ×4 at 0.6222 0.4062 0.9011; neighbours 1 Si at 1.61 Å, 2 Co at 2.09–2.16 Å, 1 Ca at 2.34 Å
O ×4 at 0.3836 0.5850 0.6035; neighbours 1 Si at 1.62 Å, 3 Co at 2.04–2.16 Å
O ×4 at 0.8787 0.2574 0.1169; neighbours 1 Si at 1.61 Å, 2 Co at 2.01–2.11 Å
O ×4 at 0.1413 0.7508 0.4208; neighbours 1 Si at 1.58 Å, 1 Co at 2.04 Å, 1 Ca at 2.28 Å
O ×4 at 0.8532 0.4799 0.7541; neighbours 2 Si at 1.66 Å, 1 Ca at 2.53 Å
O ×4 at 0.1499 0.5327 0.7572; neighbours 2 Si at 1.64 Å, 1 Ca at 2.64 Å
Volume 216.3 Å³ per formula unit, formation energy -53.38 eV per formula unit

---

CaCoSi2O7
Space group Cmm2 (No. 35), 44 atoms in the conventional cell
Cell: a = 10.852 Å, b = 10.992 Å, c = 5.132 Å
Ca ×4 at 0.0000 0.3444 0.4760; neighbours 8 O at 2.21–2.86 Å
Co ×4 at 0.2500 0.7500 0.0092; neighbours 4 O at 1.79 Å
Si ×4 at 0.6388 0.0000 0.9565; neighbours 4 O at 1.57–1.68 Å
Si ×4 at 0.0000 0.8567 0.0400; neighbours 4 O at 1.56–1.68 Å
O ×8 at 0.7034 0.1201 0.8235; neighbours 1 Si at 1.64 Å, 1 Co at 1.79 Å, 1 Ca at 2.86 Å
O ×8 at 0.8817 0.2062 0.2017; neighbours 1 Si at 1.68 Å, 1 Co at 1.80 Å, 1 Ca at 2.44 Å
O ×4 at 0.6252 0.0000 0.2608; neighbours 1 Si at 1.57 Å, 2 Ca at 2.45 Å
O ×4 at 0.0000 0.8092 0.7538; neighbours 1 Si at 1.56 Å, 1 Ca at 2.21 Å
O ×2 at 0.0000 0.0000 0.0954; neighbours 2 Si at 1.60 Å
O ×2 at 0.0000 0.5000 0.8099; neighbours 2 Si at 1.68 Å, 2 Ca at 2.42 Å
Volume 153.1 Å³ per formula unit, formation energy -26.46 eV per formula unit

---

CaCoSi2O6
Space group C2/c (No. 15), 40 atoms in the conventional cell
Cell: a = 9.774 Å, b = 8.907 Å, c = 5.229 Å, β = 105.37 °
Ca ×4 at 0.5000 0.8003 0.2500; neighbours 8 O at 2.33–2.70 Å
Co ×4 at 0.5000 0.5919 0.7500; neighbours 6 O at 2.06–2.13 Å
Si ×8 at 0.7130 0.9070 0.7699; neighbours 4 O at 1.59–1.68 Å
O ×8 at 0.6490 0.9804 0.0071; neighbours 2 Si at 1.66–1.68 Å, 2 Ca at 2.59–2.70 Å
O ×8 at 0.6390 0.7506 0.6775; neighbours 1 Si at 1.59 Å, 1 Co at 2.06 Å, 1 Ca at 2.33 Å
O ×8 at 0.8827 0.0887 0.3534; neighbours 1 Si at 1.60 Å, 2 Co at 2.09–2.13 Å, 1 Ca at 2.34 Å
Volume 109.7 Å³ per formula unit, formation energy -29.37 eV per formula unit

---

CaCoSi2O7
Space group P2 (No. 3), 22 atoms in the conventional cell
Cell: a = 7.744 Å, b = 5.233 Å, c = 7.781 Å, β = 91.55 °
Ca ×2 at 0.1636 0.4908 0.3196; neighbours 8 O at 2.16–2.96 Å
Co ×1 at 0.5000 0.0158 0.5000; neighbours 4 O at 1.80 Å
Co ×1 at 0.0000 0.0103 0.0000; neighbours 4 O at 1.84 Å
Si ×2 at 0.8660 0.9310 0.3652; neighbours 4 O at 1.60–1.66 Å
Si ×2 at 0.6411 0.0491 0.8581; neighbours 4 O at 1.56–1.70 Å
O ×2 at 0.6768 0.8332 0.4181; neighbours 1 Si at 1.62 Å, 1 Co at 1.80 Å, 1 Ca at 2.96 Å
O ×2 at 0.4168 0.2078 0.3251; neighbours 1 Si at 1.70 Å, 1 Co at 1.80 Å, 1 Ca at 2.46 Å
O ×2 at 0.9216 0.8243 0.1823; neighbours 1 Si at 1.60 Å, 1 Co at 1.84 Å, 1 Ca at 2.76 Å
O ×2 at 0.8214 0.2044 0.9099; neighbours 1 Si at 1.66 Å, 1 Co at 1.84 Å, 1 Ca at 2.34 Å
O ×2 at 0.8982 0.2369 0.4023; neighbours 1 Si at 1.64 Å, 2 Ca at 2.54–2.59 Å
O ×2 at 0.6766 0.7654 0.8092; neighbours 1 Si at 1.56 Å, 1 Ca at 2.16 Å
O ×1 at 0.5000 0.1100 0.0000; neighbours 2 Si at 1.61 Å
O ×1 at 0.0000 0.7766 0.5000; neighbours 2 Si at 1.66 Å, 2 Ca at 2.43 Å
Volume 157.6 Å³ per formula unit, formation energy -26.48 eV per formula unit

---

Ca3Co2Si3O12
Space group Ia-3d (No. 230), 160 atoms in the conventional cell
Cell: a = 12.013 Å
Ca ×24 at 0.1250 0.0000 0.2500; neighbours 8 O at 2.35–2.49 Å
Co ×16 at 0.2500 0.7500 0.7500; neighbours 6 O at 2.02 Å
Si ×24 at 0.7500 0.1250 0.0000; neighbours 4 O at 1.64 Å
O ×96 at 0.3445 0.0394 0.5492; neighbours 1 Si at 1.64 Å, 1 Co at 2.02 Å, 2 Ca at 2.35–2.49 Å
Volume 216.7 Å³ per formula unit, formation energy -56.51 eV per formula unit
Same arrangement of atoms: Li3Eu3Te2O12, Y2Ti3Si3O12, Sr3Ga2Si3O12, Na3Li3Sc2F12

---

Ca4ZnCoSi4O14
Space group P-4 (No. 81), 24 atoms in the conventional cell
Cell: a = 7.803 Å, c = 4.981 Å
Ca ×4 at 0.1674 0.6685 0.4972; neighbours 8 O at 2.39–2.72 Å
Zn ×1 at 0.0000 0.0000 0.0000; neighbours 4 O at 1.93 Å
Co ×1 at 0.5000 0.5000 0.0000; neighbours 4 O at 1.94 Å
Si ×4 at 0.3590 0.8599 0.0676; neighbours 4 O at 1.59–1.66 Å
O ×2 at 0.0000 0.5000 0.8147; neighbours 2 Si at 1.66 Å, 2 Ca at 2.44 Å
O ×4 at 0.1858 0.9195 0.2213; neighbours 1 Si at 1.62 Å, 1 Zn at 1.93 Å, 2 Ca at 2.40–2.65 Å
O ×4 at 0.3135 0.4171 0.7778; neighbours 1 Si at 1.62 Å, 1 Co at 1.94 Å, 2 Ca at 2.39–2.66 Å
O ×4 at 0.3585 0.8587 0.7477; neighbours 1 Si at 1.59 Å, 3 Ca at 2.45–2.72 Å
Volume 303.3 Å³ per formula unit, formation energy -74.15 eV per formula unit